# Relaxed crystal structures (calculated, machine-learned potential, ±0.05 eV/atom)

### Na3Zn2CuH8S4O17
Space group P2_1 (No. 4), 70 atoms in the conventional cell
Cell: a = 7.487 Å, b = 14.079 Å, c = 7.683 Å, β = 100.86 °
Na ×2; neighbours 6 O at 2.30–2.57 Å
Na ×2; neighbours 8 O at 2.33–2.99 Å
Na ×2; neighbours 7 O at 2.32–2.88 Å
Zn ×2; neighbours 6 O at 2.03–2.29 Å
Zn ×2; neighbours 6 O at 2.03–2.33 Å
Cu ×2; neighbours 3 S at 2.23–2.25 Å
H ×2; neighbours 1 O at 0.98 Å
H ×2; neighbours 1 O at 0.98 Å
H ×2; neighbours 1 O at 0.98 Å
H ×2; neighbours 1 O at 0.98 Å
H ×2; neighbours 1 O at 0.98 Å
H ×2; neighbours 1 O at 0.98 Å
H ×2; neighbours 1 O at 0.98 Å
H ×2; neighbours 1 O at 0.98 Å
S ×2; neighbours 3 O at 1.50–1.52 Å, 1 Cu at 2.23 Å
S ×2; neighbours 3 O at 1.50–1.52 Å, 1 Cu at 2.23 Å
S ×2; neighbours 3 O at 1.49–1.52 Å
S ×2; neighbours 3 O at 1.51–1.53 Å, 1 Cu at 2.25 Å
O ×2; neighbours 1 S at 1.51 Å, 1 Na at 2.33 Å
O ×2; neighbours 1 S at 1.51 Å, 1 Na at 2.32 Å
O ×2; neighbours 1 S at 1.52 Å, 1 Zn at 2.05 Å, 1 Na at 2.56 Å
O ×2; neighbours 1 S at 1.52 Å, 1 Zn at 2.05 Å, 1 Na at 2.55 Å
O ×2; neighbours 1 S at 1.52 Å, 1 Zn at 2.03 Å, 2 Na at 2.43–2.88 Å
O ×2; neighbours 1 S at 1.52 Å, 1 Zn at 2.03 Å, 2 Na at 2.45–2.99 Å
O ×2; neighbours 1 S at 1.51 Å, 1 Zn at 2.29 Å, 1 Na at 2.45 Å
O ×2; neighbours 1 S at 1.51 Å, 1 Zn at 2.33 Å, 1 Na at 2.45 Å
O ×2; neighbours 2 H at 0.98 Å, 1 Zn at 2.06 Å
O ×2; neighbours 2 H at 0.98 Å, 1 Zn at 2.06 Å
O ×2; neighbours 1 S at 1.53 Å, 2 Zn at 2.16 Å
O ×2; neighbours 2 H at 0.98 Å, 1 Zn at 2.09 Å, 1 Na at 2.54 Å
O ×2; neighbours 2 H at 0.98 Å, 1 Zn at 2.10 Å, 1 Na at 2.62 Å
O ×2; neighbours 1 S at 1.49 Å, 3 Na at 2.36–2.51 Å
O ×2; neighbours 1 S at 1.50 Å, 2 Na at 2.31–2.47 Å
O ×2; neighbours 1 S at 1.50 Å, 2 Na at 2.30–2.46 Å
O ×2; neighbours 2 Na at 2.57 Å
Volume 397.7 Å³ per formula unit, formation energy -1.358 eV/atom

### CuHO2
Space group Cm (No. 8), 8 atoms in the conventional cell
Cell: a = 6.140 Å, b = 2.724 Å, c = 4.408 Å, β = 94.60 °
Cu ×2; neighbours 4 O at 1.82–1.84 Å
H ×2; neighbours 1 O at 1.02 Å
O ×2; neighbours 2 Cu at 1.82 Å
O ×2; neighbours 1 H at 1.02 Å, 2 Cu at 1.84 Å
Volume 36.7 Å³ per formula unit, formation energy -0.718 eV/atom

### CuH2O2
Space group Cmc2_1 (No. 36), 20 atoms in the conventional cell
Cell: a = 2.931 Å, b = 10.390 Å, c = 5.450 Å
Cu ×4; neighbours 5 O at 1.94–2.27 Å
H ×4; neighbours 1 O at 0.97 Å
H ×4; neighbours 1 O at 0.97 Å
O ×4; neighbours 1 H at 0.97 Å, 2 Cu at 1.97 Å
O ×4; neighbours 1 H at 0.97 Å, 3 Cu at 1.94–2.27 Å
Volume 41.5 Å³ per formula unit, formation energy -0.977 eV/atom

* * *

# Relaxed crystal structure (±1.2 kcal/mol per atom)

CuHO2
Space group Pmn2_1 (No. 31), 8 atoms in the conventional cell
Cell: a = 2.723 Å, b = 5.801 Å, c = 4.411 Å
Cu ×2 at 0.0000 0.2641 0.7818; neighbours 5 O at 1.82–2.45 Å
H ×2 at 0.5000 0.2344 0.3391; neighbours 1 O at 1.01 Å
O ×2 at 0.0000 0.8494 0.0409; neighbours 1 H at 1.01 Å, 2 Cu at 1.85 Å
O ×2 at 0.0000 0.6390 0.5247; neighbours 3 Cu at 1.82–2.45 Å
Volume 34.8 Å³ per formula unit, formation energy -68 kcal/mol